# Crystal structures (computed, from a machine-learned potential, ±5 kJ/mol per atom)

Mg6BiVO8
Space group P1 (No. 1), 16 atoms in the conventional cell
Cell: a = 4.096 Å, b = 4.146 Å, c = 10.984 Å, α = 97.78 °, β = 93.01 °, γ = 90.24 °
Mg ×1 at 0.5219 0.5315 0.9805
Mg ×1 at 0.4466 0.4118 0.5886
Mg ×1 at 0.4964 0.9596 0.7713
Mg ×1 at 0.5501 0.1115 0.1953
Mg ×1 at 0.9893 0.4520 0.7733
Mg ×1 at 0.0524 0.5999 0.1790
V ×1 at 0.0228 0.0303 0.9829
Bi ×1 at 0.8312 0.9552 0.4478
O ×1 at 0.0002 0.9654 0.8065
O ×1 at 0.0493 0.0979 0.1695
O ×1 at 0.4917 0.4638 0.7859
O ×1 at 0.5507 0.6011 0.1754
O ×1 at 0.5235 0.0327 0.9844
O ×1 at 0.4891 0.8919 0.5875
O ×1 at 0.0224 0.5306 0.9837
O ×1 at 0.9625 0.3650 0.5883
Volume 184.6 Å³ per formula unit, formation energy -3948 kJ/mol

ScFe10Si2
Space group Immm (No. 71), 26 atoms in the conventional cell
Cell: a = 4.725 Å, b = 8.191 Å, c = 8.288 Å
Sc ×2 at 0.0000 0.5000 0.5000
Fe ×4 at 0.0000 0.5000 0.8598
Fe ×4 at 0.5000 0.3523 0.0000
Fe ×4 at 0.0000 0.7983 0.0000
Fe ×8 at 0.2500 0.2500 0.7500
Si ×4 at 0.5000 0.5000 0.2710
Volume 160.4 Å³ per formula unit, formation energy -236 kJ/mol

Yb2Fe3Cu
Space group R-3m (No. 166), 18 atoms in the conventional cell
Cell: a = 5.062 Å, c = 12.944 Å
Yb ×6 at 0.6667 0.3333 0.4567
Fe ×9 at 0.1667 0.8333 0.3333
Cu ×3 at 0.0000 0.0000 0.5000
Volume 95.8 Å³ per formula unit, formation energy 64 kJ/mol
Same arrangement of atoms: Dy2Fe3Ni, Er2Co3Cu, Eu2AgAl3, U2Al3Ga

CaMn2O4
Space group P1 (No. 1), 56 atoms in the conventional cell
Cell: a = 6.103 Å, b = 6.258 Å, c = 20.213 Å, α = 90.51 °, β = 96.80 °, γ = 118.78 °
Ca ×1 at 0.6781 0.3008 0.0212
Ca ×1 at 0.2535 0.3738 0.1259
Ca ×1 at 0.1768 0.0947 0.2831
Ca ×1 at 0.7491 0.1408 0.3742
Ca ×1 at 0.2152 0.8753 0.6284
Ca ×1 at 0.0014 0.5240 0.4979
Ca ×1 at 0.7871 0.6181 0.8750
Ca ×1 at 0.4738 0.2168 0.7545
Mn ×1 at 0.7546 0.8686 0.1271
Mn ×1 at 0.4998 0.7657 0.2508
Mn ×1 at 0.2517 0.8716 0.1263
Mn ×1 at 0.6630 0.8373 0.5374
Mn ×1 at 0.2559 0.6471 0.3730
Mn ×1 at 0.8300 0.4384 0.2233
Mn ×1 at 0.1857 0.5315 0.7760
Mn ×1 at 0.7396 0.6383 0.3736
Mn ×1 at 0.7209 0.3751 0.6245
Mn ×1 at 0.3242 0.1976 0.4683
Mn ×1 at 0.2248 0.3747 0.6270
Mn ×1 at 0.7646 0.0938 0.8691
Mn ×1 at 0.2558 0.1421 0.8851
Mn ×1 at 0.7648 0.9112 0.7192
Mn ×1 at 0.0117 0.9892 0.0046
Mn ×1 at 0.3502 0.6772 0.9742
O ×1 at 0.3211 0.1171 0.0642
O ×1 at 0.0902 0.0093 0.1736
O ×1 at 0.8801 0.1155 0.0650
O ×1 at 0.8918 0.7058 0.0513
O ×1 at 0.6255 0.0531 0.1999
O ×1 at 0.8005 0.8804 0.3097
O ×1 at 0.6279 0.6139 0.1905
O ×1 at 0.5905 0.7873 0.4274
O ×1 at 0.3793 0.8961 0.3113
O ×1 at 0.4171 0.7344 0.0771
O ×1 at 0.3694 0.5012 0.3072
O ×1 at 0.1769 0.6227 0.1901
O ×1 at 0.3393 0.6448 0.5746
O ×1 at 0.1556 0.8334 0.4254
O ×1 at 0.1467 0.3686 0.4223
O ×1 at 0.0642 0.5209 0.6800
O ×1 at 0.8324 0.6479 0.5713
O ×1 at 0.9139 0.5047 0.3238
O ×1 at 0.8823 0.2232 0.5720
O ×1 at 0.6359 0.3737 0.4265
O ×1 at 0.5713 0.5231 0.6798
O ×1 at 0.8790 0.3672 0.8127
O ×1 at 0.6178 0.1078 0.6726
O ×1 at 0.6015 0.2377 0.9113
O ×1 at 0.3669 0.4126 0.8317
O ×1 at 0.3756 0.2292 0.5731
O ×1 at 0.4517 0.8501 0.7848
O ×1 at 0.1132 0.1186 0.6857
O ×1 at 0.1445 0.2923 0.9577
O ×1 at 0.1578 0.8696 0.9420
O ×1 at 0.9465 0.9701 0.8251
O ×1 at 0.7012 0.8639 0.9405
Volume 83.7 Å³ per formula unit, formation energy -1578 kJ/mol

---

# Crystal structures (±1.2 kcal/mol per atom)

Mg16Al12Sn
Space group R3m (No. 160), 87 atoms in the conventional cell
Cell: a = 14.799 Å, c = 9.168 Å
Mg ×9 at 0.2643 0.1321 0.4477; neighbours 5 Al at 2.93–3.14 Å, 7 Mg at 3.03–3.16 Å
Mg ×9 at 0.7942 0.8971 0.4986; neighbours 5 Al at 2.91–3.22 Å, 1 Sn at 3.05 Å, 6 Mg at 3.12–3.17 Å
Mg ×3 at 0.0000 0.0000 0.9989; neighbours 1 Sn at 3.04 Å, 3 Mg at 3.14 Å, 12 Al at 3.16–3.23 Å
Mg ×9 at 0.4353 0.2177 0.2190; neighbours 4 Mg at 3.03–3.14 Å, 6 Al at 3.07–3.11 Å
Mg ×18 at 0.3057 0.2929 0.6942; neighbours 5 Al at 2.86–3.15 Å, 7 Mg at 3.04–3.19 Å
Al ×9 at 0.1251 0.0626 0.7016; neighbours 3 Al at 2.68–2.78 Å, 8 Mg at 2.93–3.16 Å
Al ×9 at 0.5803 0.7902 0.6061; neighbours 3 Al at 2.68–2.73 Å, 8 Mg at 2.91–3.21 Å
Al ×18 at 0.4795 0.3320 0.5145; neighbours 3 Al at 2.73–2.79 Å, 7 Mg at 2.86–3.23 Å, 1 Sn at 3.08 Å
Sn ×3 at 0.0000 0.0000 0.3310; neighbours 4 Mg at 3.04 Å, 6 Al at 3.08 Å
Volume 579.6 Å³ per formula unit, formation energy -16 kcal/mol
Same arrangement of atoms: Mg16AgAl12, Mg16Al12Ge, Mg16HgAl12, LiMg16Al12

Li9Co5Mn2O16
Space group Cm (No. 8), 64 atoms in the conventional cell
Cell: a = 20.778 Å, b = 2.843 Å, c = 9.880 Å, β = 113.51 °
Li ×2 at 0.1366 0.5000 0.1983; neighbours 6 O at 1.92–2.31 Å
Li ×2 at 0.3665 0.5000 0.5538; neighbours 6 O at 1.96–2.29 Å
Li ×2 at 0.1314 0.0000 0.9421; neighbours 6 O at 1.90–2.24 Å
Li ×2 at 0.1245 0.0000 0.4324; neighbours 6 O at 1.96–2.22 Å
Li ×2 at 0.3695 0.0000 0.8004; neighbours 6 O at 1.87–2.23 Å
Li ×2 at 0.1280 0.5000 0.6833; neighbours 6 O at 2.00–2.22 Å
Li ×2 at 0.3690 0.5000 0.0677; neighbours 6 O at 1.95–2.26 Å
Li ×2 at 0.3760 0.0000 0.3239; neighbours 6 O at 1.95–2.29 Å
Li ×2 at 0.2509 0.0000 0.3755; neighbours 6 O at 2.06–2.10 Å
Mn ×2 at 0.0002 0.0000 0.0009; neighbours 6 O at 1.90–1.92 Å
Mn ×2 at 0.2498 0.0000 0.8735; neighbours 6 O at 1.87–1.92 Å
Co ×2 at 0.0003 0.5000 0.7495; neighbours 6 O at 1.89–1.96 Å
Co ×2 at 0.2548 0.5000 0.1539; neighbours 6 O at 1.76–2.31 Å
Co ×2 at 0.0003 0.0000 0.5013; neighbours 6 O at 1.91–1.93 Å
Co ×2 at 0.4993 0.0000 0.2513; neighbours 6 O at 1.90–1.97 Å
Co ×2 at 0.2452 0.5000 0.5946; neighbours 6 O at 1.76–2.31 Å
O ×2 at 0.0531 0.5000 0.9642; neighbours 2 Mn at 1.92 Å, 1 Co at 1.96 Å, 3 Li at 2.24–2.27 Å
O ×2 at 0.3154 0.5000 0.3392; neighbours 1 Co at 1.76 Å, 5 Li at 1.95–2.08 Å
O ×2 at 0.0527 0.0000 0.7125; neighbours 3 Co at 1.91–1.93 Å, 3 Li at 2.20 Å
O ×2 at 0.0513 0.0000 0.2088; neighbours 1 Mn at 1.90 Å, 2 Co at 1.93 Å, 3 Li at 2.12–2.31 Å
O ×2 at 0.3123 0.0000 0.5989; neighbours 4 Li at 1.87–2.06 Å, 2 Co at 1.98 Å
O ×2 at 0.0520 0.5000 0.4592; neighbours 3 Co at 1.90–1.92 Å, 3 Li at 2.15–2.16 Å
O ×2 at 0.3057 0.5000 0.8474; neighbours 2 Mn at 1.92 Å, 3 Li at 2.05–2.12 Å, 1 Co at 2.31 Å
O ×2 at 0.3064 0.0000 0.0770; neighbours 1 Mn at 1.88 Å, 3 Li at 1.95–2.29 Å, 2 Co at 2.10 Å
O ×2 at 0.1845 0.5000 0.4097; neighbours 1 Co at 1.76 Å, 5 Li at 1.92–2.10 Å
O ×2 at 0.4477 0.5000 0.7931; neighbours 1 Mn at 1.90 Å, 2 Co at 1.94 Å, 3 Li at 2.18–2.29 Å
O ×2 at 0.1875 0.0000 0.1481; neighbours 4 Li at 1.90–2.10 Å, 2 Co at 1.98 Å
O ×2 at 0.1930 0.0000 0.6711; neighbours 1 Mn at 1.87 Å, 3 Li at 2.00–2.22 Å, 2 Co at 2.10 Å
O ×2 at 0.4461 0.0000 0.0353; neighbours 2 Mn at 1.92 Å, 1 Co at 1.97 Å, 3 Li at 2.23–2.26 Å
O ×2 at 0.1942 0.5000 0.9008; neighbours 2 Mn at 1.92 Å, 3 Li at 2.04–2.08 Å, 1 Co at 2.31 Å
O ×2 at 0.4475 0.5000 0.2898; neighbours 3 Co at 1.91–1.93 Å, 3 Li at 2.15–2.18 Å
O ×2 at 0.4491 0.0000 0.5426; neighbours 3 Co at 1.89–1.91 Å, 3 Li at 2.09–2.27 Å
Volume 267.6 Å³ per formula unit, formation energy -1357 kcal/mol

PrCdTl
Space group P6_3mc (No. 186), 6 atoms in the conventional cell
Cell: a = 4.882 Å, c = 7.605 Å
Pr ×2 at 0.0000 0.0000 0.5003; neighbours 6 Tl at 3.24–3.57 Å, 6 Cd at 3.25–3.57 Å, 8 Pr at 3.80–4.88 Å
Tl ×2 at 0.3333 0.6667 0.7112; neighbours 4 Cd at 2.88–3.21 Å, 6 Pr at 3.24–3.57 Å
Cd ×2 at 0.3333 0.6667 0.2885; neighbours 4 Tl at 2.88–3.21 Å, 6 Pr at 3.25–3.57 Å
Volume 78.4 Å³ per formula unit, formation energy -37 kcal/mol
Same arrangement of atoms: HoAuGe, LaCdTl, ErAgSn, CeAuSn

Eu5Nb4O15
Space group P1 (No. 1), 24 atoms in the conventional cell
Cell: a = 5.615 Å, b = 5.619 Å, c = 11.378 Å, α = 89.78 °, β = 89.87 °, γ = 60.10 °
Eu ×1 at 0.0037 0.9935 0.0009; neighbours 12 O at 2.56–3.06 Å
Eu ×1 at 0.6586 0.6723 0.5641; neighbours 10 O at 2.52–3.18 Å
Eu ×1 at 0.3258 0.3393 0.4360; neighbours 11 O at 2.50–3.28 Å
Eu ×1 at 0.6611 0.6685 0.2188; neighbours 12 O at 2.50–3.25 Å
Eu ×1 at 0.3320 0.3313 0.7813; neighbours 12 O at 2.48–3.28 Å
Nb ×1 at 0.6718 0.6668 0.8946; neighbours 6 O at 1.91–2.06 Å
Nb ×1 at 0.3325 0.3309 0.1051; neighbours 6 O at 1.92–2.05 Å
Nb ×1 at 0.0015 0.9978 0.6802; neighbours 6 O at 1.84–2.20 Å
Nb ×1 at 0.9977 0.9981 0.3199; neighbours 6 O at 1.85–2.19 Å
O ×1 at 0.3254 0.8931 0.3964; neighbours 1 Nb at 1.85 Å, 4 Eu at 2.52–3.14 Å
O ×1 at 0.8662 0.7904 0.3922; neighbours 1 Nb at 1.85 Å, 4 Eu at 2.52–3.11 Å
O ×1 at 0.7703 0.3405 0.3858; neighbours 1 Nb at 1.86 Å, 4 Eu at 2.50–3.17 Å
O ×1 at 0.2048 0.6692 0.6027; neighbours 1 Nb at 1.84 Å, 4 Eu at 2.50–3.09 Å
O ×1 at 0.1028 0.2312 0.6084; neighbours 1 Nb at 1.86 Å, 4 Eu at 2.54–3.18 Å
O ×1 at 0.6561 0.1242 0.6146; neighbours 1 Nb at 1.86 Å, 4 Eu at 2.48–3.14 Å
O ×1 at 0.4683 0.5332 0.9979; neighbours 2 Nb at 2.02–2.05 Å, 4 Eu at 2.60–3.02 Å
O ×1 at 0.4662 0.0390 0.9803; neighbours 2 Nb at 2.01–2.06 Å, 4 Eu at 2.67–3.25 Å
O ×1 at 0.9618 0.5428 0.0216; neighbours 2 Nb at 2.02–2.04 Å, 4 Eu at 2.67–3.28 Å
O ×1 at 0.3765 0.8334 0.7847; neighbours 2 Nb at 1.91–2.18 Å, 4 Eu at 2.68–3.06 Å
O ×1 at 0.8943 0.7945 0.8124; neighbours 2 Nb at 1.96–2.14 Å, 3 Eu at 2.56–3.11 Å
O ×1 at 0.8501 0.3084 0.8202; neighbours 2 Nb at 1.94–2.20 Å, 3 Eu at 2.56–2.88 Å
O ×1 at 0.2183 0.6321 0.2117; neighbours 2 Nb at 1.92–2.18 Å, 4 Eu at 2.60–3.03 Å
O ×1 at 0.1637 0.1537 0.1891; neighbours 2 Nb at 1.93–2.15 Å, 4 Eu at 2.65–3.28 Å
O ×1 at 0.6903 0.1159 0.1811; neighbours 2 Nb at 1.96–2.19 Å, 3 Eu at 2.56–3.06 Å
Volume 311.1 Å³ per formula unit, formation energy -1782 kcal/mol

Y3BBr3
Space group I4_132 (No. 214), 56 atoms in the conventional cell
Cell: a = 11.085 Å
Y ×24 at 0.1250 0.1065 0.3565; neighbours 2 B at 2.57 Å, 4 Br at 2.91–3.00 Å
B ×8 at 0.6250 0.6250 0.6250; neighbours 6 Y at 2.57 Å
Br ×24 at 0.1250 0.6148 0.6352; neighbours 4 Y at 2.91–3.00 Å
Volume 170.3 Å³ per formula unit, formation energy -242 kcal/mol
Same arrangement of atoms: Pr3AsBr3, La3AsBr3, La3PI3, Pr3BBr3

NaCaBe2B2O6F
Space group Cc (No. 9), 52 atoms in the conventional cell
Cell: a = 4.616 Å, b = 7.986 Å, c = 14.121 Å, β = 90.27 °
Na ×4 at 0.1175 0.9948 0.6371; neighbours 2 F at 2.40–2.47 Å, 5 O at 2.44–2.98 Å
Ca ×4 at 0.1045 0.0094 0.3882; neighbours 8 O at 2.35–2.90 Å
Be ×4 at 0.5816 0.1605 0.5267; neighbours 3 O at 1.59–1.61 Å, 1 F at 1.64 Å
Be ×4 at 0.6093 0.1806 0.7502; neighbours 3 O at 1.58–1.62 Å, 1 F at 1.64 Å
B ×4 at 0.6268 0.8466 0.7768; neighbours 3 O at 1.36–1.38 Å
B ×4 at 0.5902 0.8192 0.4999; neighbours 3 O at 1.37 Å
O ×4 at 0.4694 0.9753 0.5043; neighbours 1 B at 1.37 Å, 1 Be at 1.60 Å, 1 Ca at 2.36 Å, 1 Na at 2.49 Å
O ×4 at 0.3767 0.2973 0.4763; neighbours 1 B at 1.38 Å, 1 Be at 1.61 Å, 2 Ca at 2.35–2.90 Å, 1 Na at 2.98 Å
O ×4 at 0.4216 0.6796 0.5140; neighbours 1 B at 1.37 Å, 1 Be at 1.59 Å, 1 Ca at 2.39 Å, 1 Na at 2.45 Å
O ×4 at 0.7507 0.0027 0.7682; neighbours 1 B at 1.38 Å, 1 Be at 1.58 Å, 1 Ca at 2.35 Å, 1 Na at 2.52 Å
O ×4 at 0.3349 0.8303 0.7645; neighbours 1 B at 1.36 Å, 1 Be at 1.60 Å, 1 Ca at 2.42 Å, 1 Na at 2.44 Å
O ×4 at 0.3060 0.2163 0.8032; neighbours 1 B at 1.38 Å, 1 Be at 1.62 Å, 2 Ca at 2.36–2.85 Å
F ×4 at 0.5091 0.1921 0.6389; neighbours 2 Be at 1.64 Å, 2 Na at 2.40–2.47 Å
Volume 130.1 Å³ per formula unit, formation energy -920 kcal/mol